Relaxed crystal structures (calculated, ±1.2 kcal/mol per atom)

### VH16C6N6O7F2
Space group P-1 (No. 2), 76 atoms in the conventional cell
Cell: a = 7.294 Å, b = 10.628 Å, c = 10.749 Å, α = 63.41 °, β = 72.87 °, γ = 87.24 °
V ×2 at 0.6228 0.0409 0.3274; neighbours 3 O at 1.60–2.04 Å, 3 F at 1.90–2.16 Å
H ×2 at 0.0975 0.8295 0.4053; neighbours 1 N at 1.01 Å
H ×2 at 0.0466 0.4610 0.7071; neighbours 1 N at 1.01 Å
H ×2 at 0.7800 0.9591 0.9790; neighbours 1 N at 1.01 Å
H ×2 at 0.2609 0.2954 0.8234; neighbours 1 O at 0.97 Å
H ×2 at 0.7681 0.3065 0.6078; neighbours 1 N at 1.02 Å
H ×2 at 0.4312 0.7220 0.1646; neighbours 1 N at 1.01 Å
H ×2 at 0.0418 0.3741 0.3397; neighbours 1 N at 1.01 Å
H ×2 at 0.0531 0.7044 0.0467; neighbours 1 N at 1.01 Å
H ×2 at 0.4063 0.8641 0.0081; neighbours 1 N at 1.01 Å
H ×2 at 0.7609 0.6822 0.8210; neighbours 1 N at 1.01 Å
H ×2 at 0.6876 0.5677 0.0080; neighbours 1 N at 1.02 Å
H ×2 at 0.8101 0.8004 0.2291; neighbours 1 O at 0.97 Å
H ×2 at 0.7812 0.3345 0.0840; neighbours 1 N at 1.01 Å
H ×2 at 0.9992 0.1363 0.3632; neighbours 1 O at 0.98 Å
H ×2 at 0.1701 0.1039 0.4278; neighbours 1 O at 0.97 Å
H ×2 at 0.9316 0.9805 0.8119; neighbours 1 N at 1.02 Å
C ×2 at 0.6383 0.5745 0.5487; neighbours 1 O at 1.23 Å, 2 C at 1.48 Å
C ×2 at 0.5001 0.5407 0.6944; neighbours 1 O at 1.24 Å, 2 C at 1.45–1.48 Å
C ×2 at 0.8576 0.4907 0.8740; neighbours 3 N at 1.32 Å
C ×2 at 0.6162 0.7256 0.5073; neighbours 1 O at 1.26 Å, 2 C at 1.44–1.48 Å
C ×2 at 0.5135 0.3099 0.3494; neighbours 1 O at 1.27 Å, 2 C at 1.44 Å
C ×2 at 0.7522 0.1358 0.8028; neighbours 3 N at 1.32 Å
N ×2 at 0.6210 0.1837 0.8821; neighbours 2 H at 1.01 Å, 1 C at 1.33 Å
N ×2 at 0.2540 0.4166 0.0967; neighbours 2 H at 1.01 Å, 1 C at 1.33 Å
N ×2 at 0.8128 0.2096 0.6578; neighbours 2 H at 1.01 Å, 1 C at 1.33 Å
N ×2 at 0.8205 0.0138 0.8689; neighbours 2 H at 1.01 Å, 1 C at 1.32 Å
N ×2 at 0.1321 0.6341 0.0198; neighbours 2 H at 1.01 Å, 1 C at 1.32 Å
N ×2 at 0.0450 0.4751 0.2646; neighbours 2 H at 1.01 Å, 1 C at 1.33 Å
O ×2 at 0.8433 0.7741 0.1501; neighbours 2 H at 0.97 Å
O ×2 at 0.7312 0.5056 0.4897; neighbours 1 C at 1.23 Å
O ×2 at 0.6881 0.8373 0.3907; neighbours 1 C at 1.26 Å, 1 V at 2.04 Å
O ×2 at 0.5739 0.5692 0.1915; neighbours 1 C at 1.24 Å
O ×2 at 0.3928 0.7542 0.7204; neighbours 1 C at 1.27 Å, 1 V at 2.01 Å
O ×2 at 0.9227 0.8279 0.5976; neighbours 2 H at 0.97 Å
O ×2 at 0.5815 0.0543 0.1841; neighbours 1 V at 1.60 Å
F ×2 at 0.1078 0.9108 0.7311; neighbours 1 V at 1.90 Å
F ×2 at 0.3597 0.9918 0.4633; neighbours 2 V at 1.96–2.16 Å
Volume 354.3 Å³ per formula unit, formation energy -695 kcal/mol

---

### CaH4SeO6
Space group C2/c (No. 15), 48 atoms in the conventional cell
Cell: a = 6.503 Å, b = 15.387 Å, c = 5.802 Å, β = 116.10 °
Ca ×4 at 0.5000 0.3310 0.2500; neighbours 8 O at 2.35–2.64 Å
H ×8 at 0.7579 0.0056 0.4249; neighbours 1 O at 0.97 Å
H ×8 at 0.7494 0.0858 0.2585; neighbours 1 O at 0.97 Å
Se ×4 at 0.5000 0.1705 0.7500; neighbours 4 O at 1.63 Å
O ×8 at 0.7789 0.3881 0.0640; neighbours 1 Se at 1.64 Å, 1 Ca at 2.64 Å
O ×8 at 0.4020 0.2304 0.9120; neighbours 1 Se at 1.63 Å, 2 Ca at 2.35–2.54 Å
O ×8 at 0.2834 0.4320 0.9324; neighbours 2 H at 0.97 Å, 1 Ca at 2.35 Å
Volume 130.3 Å³ per formula unit, formation energy -425 kcal/mol

---

### Ir
Space group P6_3/mmc (No. 194), 2 atoms in the conventional cell
Cell: a = 2.713 Å, c = 4.413 Å
Ir ×2 at 0.6667 0.3333 0.7500; neighbours 12 Ir at 2.71 Å
Volume 14.1 Å³ per formula unit, formation energy 2 kcal/mol
Same arrangement of atoms: Ru, Pb, Gd, Al